Crystal structures (computed, ±0.05 eV/atom)

WMn2Ga
Space group Fm-3m (No. 225), 16 atoms in the conventional cell
Cell: a = 5.896 Å
Mn ×8 at 0.7500 0.7500 0.7500
Ga ×4 at 0.0000 0.0000 0.0000
W ×4 at 0.0000 0.0000 0.5000
Volume 51.2 Å³ per formula unit, formation energy -0.068 eV/atom

Tb2Ti2S2O5
Space group I4/mmm (No. 139), 22 atoms in the conventional cell
Cell: a = 3.770 Å, c = 22.763 Å
Tb ×4 at 0.0000 0.0000 0.8334
Ti ×4 at 0.5000 0.5000 0.9212
S ×4 at 0.5000 0.5000 0.7951
O ×8 at 0.5000 0.0000 0.9007
O ×2 at 0.0000 0.0000 0.5000
Volume 161.7 Å³ per formula unit, formation energy -3.177 eV/atom

Ca2Cu2O5
Space group Pna2_1 (No. 33), 36 atoms in the conventional cell
Cell: a = 10.355 Å, b = 3.506 Å, c = 12.644 Å
Ca ×4 at 0.0459 0.6745 0.1288
Ca ×4 at 0.2052 0.6710 0.4629
Cu ×4 at 0.0118 0.8615 0.8459
Cu ×4 at 0.2371 0.6336 0.7496
O ×4 at 0.0822 0.8404 0.7112
O ×4 at 0.0589 0.1696 0.4769
O ×4 at 0.1246 0.8523 0.2969
O ×4 at 0.1661 0.6512 0.8847
O ×4 at 0.1921 0.1705 0.1192
Volume 114.8 Å³ per formula unit, formation energy -1.877 eV/atom

YbAuBi
Space group P6_3mc (No. 186), 6 atoms in the conventional cell
Cell: a = 4.756 Å, c = 7.704 Å
Yb ×2 at 0.0000 0.0000 0.7582
Bi ×2 at 0.6667 0.3333 0.5375
Au ×2 at 0.6667 0.3333 0.9353
Volume 75.5 Å³ per formula unit, formation energy -0.717 eV/atom


Polymorphs of LiGa4W2O12 (±12 kJ/mol)

A) P2, 189.6 Å³ per formula unit, energy above the lowest 0.0 kJ/mol; a = 4.596 Å, b = 8.971 Å, c = 4.600 Å, β = 91.1 °
   Li: 4 O at 1.80 Å
   Ga: 6 O at 1.93–2.08 Å
   W: 6 O at 1.86–2.01 Å
   O: 0 to 1 Li at 1.80 Å, 2 Ga at 1.93–2.08 Å, 1 W at 1.86–2.01 Å
B) Amm2, 191.5 Å³ per formula unit, energy above the lowest 216.2 kJ/mol; a = 9.170 Å, b = 6.423 Å, c = 6.503 Å
   Li: 4 O at 1.72–1.79 Å
   Ga: 6 O at 1.89–2.11 Å
   W: 6 O at 1.89–2.14 Å
   O: 0 to 1 Li at 1.72–1.79 Å, 2 Ga at 1.89–2.11 Å, 1 W at 1.89–2.14 Å